## Cs2KScJ6 (Fm-3m), J = Cl, Br and I (computed, from a machine-learned potential, ±0.03 eV/atom)

{"compound": "Cs2KScCl6", "a (Å)": "10.782", "J–Sc distance (Å)": "2.47", "energy of formation (eV/atom)": "-2.447"}
{"compound": "Cs2KScBr6", "a (Å)": "11.346", "J–Sc distance (Å)": "2.62", "energy of formation (eV/atom)": "-2.063"}
{"compound": "Cs2KScI6", "a (Å)": "12.206", "J–Sc distance (Å)": "2.85", "energy of formation (eV/atom)": "-1.627"}

* * *

## Cs2AgScA6 (Fm-3m), A = F, Cl and Br (±3 kJ/mol per atom)

Cs2AgScF6: a 8.930 Å; formation energy from the elements -3110 kJ/mol. Cs2AgScCl6: a 10.369 Å; formation energy from the elements -2062 kJ/mol. Cs2AgScBr6: a 10.871 Å; formation energy from the elements -1713 kJ/mol.

* * *

## Crystal structures

Cs3ScCl6
Space group Fm-3m (No. 225), 40 atoms in the conventional cell
Cell: a = 11.289 Å
Cs ×8 at 0.2500 0.7500 0.7500; neighbours 12 Cl at 4.01 Å
Cs ×4 at 0.0000 0.0000 0.0000; neighbours 6 Cl at 3.18 Å
Sc ×4 at 0.0000 0.0000 0.5000; neighbours 6 Cl at 2.47 Å
Cl ×24 at 0.7187 0.0000 0.0000; neighbours 1 Sc at 2.47 Å, 5 Cs at 3.18–4.01 Å
Volume 359.7 Å³ per formula unit, formation energy -2314 kJ/mol
Same arrangement of atoms: K3TaCl6, K3CrF6, Rb3CoF6, Cs3BiF6

Cs3Sc2Cl9
Space group R-3c (No. 167), 84 atoms in the conventional cell
Cell: a = 12.545 Å, c = 17.855 Å
Cs ×18 at 0.6606 0.0000 0.2500; neighbours 12 Cl at 3.58–3.72 Å
Sc ×12 at 0.3333 0.6667 0.8190; neighbours 6 Cl at 2.39–2.59 Å
Cl ×18 at 0.1807 0.5140 0.9167; neighbours 2 Sc at 2.59 Å, 4 Cs at 3.69–3.72 Å
Cl ×36 at 0.4994 0.8365 0.0778; neighbours 1 Sc at 2.39 Å, 4 Cs at 3.58–3.69 Å
Volume 405.6 Å³ per formula unit, formation energy -3382 kJ/mol
Same arrangement of atoms: Cs3Y2Br9, Cs3Ho2Br9, Cs3Er2Br9, Cs3Y2Cl9

Cs3ScCl6
Space group C2/c (No. 15), 80 atoms in the conventional cell
Cell: a = 26.220 Å, b = 7.957 Å, c = 12.644 Å, β = 100.07 °
Cs ×8 at 0.8373 0.1893 0.1991; neighbours 8 Cl at 3.33–3.66 Å
Cs ×8 at 0.6529 0.1837 0.1452; neighbours 8 Cl at 3.34–3.67 Å
Cs ×8 at 0.5519 0.2534 0.4344; neighbours 11 Cl at 3.50–4.25 Å
Sc ×4 at 0.5000 0.7189 0.2500; neighbours 6 Cl at 2.47–2.51 Å
Sc ×4 at 0.7500 0.2500 0.5000; neighbours 6 Cl at 2.49 Å
Cl ×8 at 0.9456 0.0089 0.8107; neighbours 1 Sc at 2.51 Å, 5 Cs at 3.34–3.80 Å
Cl ×8 at 0.9458 0.4416 0.3137; neighbours 1 Sc at 2.49 Å, 5 Cs at 3.34–4.01 Å
Cl ×8 at 0.9440 0.2202 0.0713; neighbours 1 Sc at 2.47 Å, 5 Cs at 3.47–4.25 Å
Cl ×8 at 0.8163 0.0455 0.4627; neighbours 1 Sc at 2.49 Å, 4 Cs at 3.34–3.83 Å
Cl ×8 at 0.7497 0.3815 0.3214; neighbours 1 Sc at 2.49 Å, 4 Cs at 3.33–3.48 Å
Cl ×8 at 0.6760 0.0644 0.4222; neighbours 1 Sc at 2.50 Å, 4 Cs at 3.35–3.61 Å
Volume 324.7 Å³ per formula unit, formation energy -2377 kJ/mol